## Relaxed crystal structures (computed, machine-learned potential, ±0.03 eV per atom)

### Re2O7
Space group C2/c (No. 15), 36 atoms in the conventional cell
Cell: a = 16.011 Å, b = 5.267 Å, c = 5.405 Å, β = 92.11 °
Re ×8 at 0.3897 0.2547 0.8521; neighbours 6 O at 1.70–2.23 Å
O ×8 at 0.2929 0.8596 0.2769; neighbours 1 Re at 1.70 Å
O ×8 at 0.4210 0.9322 0.6033; neighbours 2 Re at 1.74–2.23 Å
O ×8 at 0.3687 0.4586 0.4962; neighbours 2 Re at 1.74–2.22 Å
O ×4 at 0.5000 0.3315 0.7500; neighbours 2 Re at 1.91 Å
Volume 113.9 Å³ per formula unit, formation energy -13.00 eV per formula unit

---

### NiY3AlS7
Space group P6_3 (No. 173), 24 atoms in the conventional cell
Cell: a = 9.493 Å, c = 6.107 Å
Y ×6 at 0.1547 0.3770 0.7248; neighbours 7 S at 2.73–2.96 Å
Al ×2 at 0.3333 0.6667 0.1513; neighbours 4 S at 2.22 Å
Ni ×2 at 0.0000 0.0000 0.5529; neighbours 6 S at 2.42–2.51 Å
S ×6 at 0.1010 0.2344 0.3145; neighbours 2 Ni at 2.42–2.51 Å, 3 Y at 2.73–2.82 Å
S ×6 at 0.4321 0.5210 0.9972; neighbours 1 Al at 2.23 Å, 3 Y at 2.75–2.96 Å
S ×2 at 0.3333 0.6667 0.5142; neighbours 1 Al at 2.22 Å, 3 Y at 2.73 Å
Volume 238.3 Å³ per formula unit, formation energy -22.67 eV per formula unit
Same arrangement of atoms: NiEr3GaS7

---

### Li4V3O8
Space group P1 (No. 1), 15 atoms in the conventional cell
Cell: a = 5.727 Å, b = 5.728 Å, c = 6.012 Å, α = 89.98 °, β = 61.73 °, γ = 60.04 °
Li ×1 at 0.0241 0.9985 0.9963; neighbours 6 O at 2.06–2.28 Å
Li ×1 at 0.9966 0.4944 0.5021; neighbours 6 O at 1.97–2.09 Å
Li ×1 at 0.2710 0.3582 0.0716; neighbours 4 O at 1.83–2.08 Å
Li ×1 at 0.7008 0.6408 0.9294; neighbours 4 O at 1.84–2.10 Å
V ×1 at 0.5202 0.9840 0.4979; neighbours 6 O at 1.78–2.09 Å, 3 V at 2.85–2.87 Å
V ×1 at 0.9976 0.0021 0.5248; neighbours 6 O at 1.77–2.10 Å, 3 V at 2.86 Å
V ×1 at 0.5188 0.4814 0.4783; neighbours 6 O at 1.78–2.11 Å, 2 V at 2.85–2.86 Å
O ×1 at 0.5298 0.2397 0.7084; neighbours 1 Li at 1.83 Å, 3 V at 1.95–1.97 Å
O ×1 at 0.4702 0.7689 0.2948; neighbours 1 Li at 1.84 Å, 3 V at 1.94–1.97 Å
O ×1 at 0.0483 0.2250 0.7085; neighbours 2 V at 1.90–1.96 Å, 3 Li at 1.97–2.16 Å
O ×1 at 0.0136 0.7618 0.7104; neighbours 2 V at 1.77–2.11 Å, 3 Li at 2.05–2.23 Å
O ×1 at 0.5082 0.7357 0.7077; neighbours 2 V at 1.91–1.97 Å, 3 Li at 2.02–2.06 Å
O ×1 at 0.9476 0.7846 0.2887; neighbours 2 V at 1.78–2.10 Å, 3 Li at 2.07–2.14 Å
O ×1 at 0.9739 0.2448 0.2904; neighbours 2 V at 1.90–1.98 Å, 3 Li at 2.01–2.08 Å
O ×1 at 0.4792 0.2802 0.2906; neighbours 2 V at 1.78–2.09 Å, 3 Li at 2.01–2.28 Å
Volume 143.1 Å³ per formula unit, formation energy -36.63 eV per formula unit

---

### Pb2LuNbO6
Space group Fm-3m (No. 225), 40 atoms in the conventional cell
Cell: a = 8.251 Å
Lu ×4 at 0.5000 0.5000 0.0000; neighbours 6 O at 2.16 Å
Nb ×4 at 0.5000 0.0000 0.0000; neighbours 6 O at 1.97 Å
Pb ×8 at 0.2500 0.2500 0.2500; neighbours 12 O at 2.92 Å
O ×24 at 0.7612 0.0000 0.5000; neighbours 1 Nb at 1.97 Å, 1 Lu at 2.16 Å, 4 Pb at 2.92 Å
Volume 140.4 Å³ per formula unit, formation energy -24.03 eV per formula unit
Same arrangement of atoms: K2TlAsI6, Rb2CuAsF6, Rb2LuAuCl6, Ba2ZrTiO6